## Crystal structures (computed, from a machine-learned potential, ±5 kJ/mol per atom)

EuZnGe
Space group P-3m1 (No. 164), 6 atoms in the conventional cell
Cell: a = 4.457 Å, c = 8.121 Å
Eu ×2 at 0.0000 0.0000 0.2554; neighbours 6 Ge at 3.09–3.54 Å, 6 Zn at 3.22–3.29 Å, 8 Eu at 3.97–4.46 Å
Zn ×2 at 0.6667 0.3333 0.5072; neighbours 3 Zn at 2.58 Å, 6 Eu at 3.22–3.29 Å
Ge ×2 at 0.6667 0.3333 0.9561; neighbours 3 Ge at 2.67 Å, 6 Eu at 3.09–3.54 Å
Volume 69.9 Å³ per formula unit, formation energy -112 kJ/mol
Same arrangement of atoms: TbCuGe

KOs3Re3Se8Cl6
Space group P1 (No. 1), 84 atoms in the conventional cell
Cell: a = 12.904 Å, b = 12.927 Å, c = 12.985 Å, α = 90.01 °, β = 90.01 °, γ = 90.13 °
K: neighbours 6 Cl at 3.05–3.08 Å, 2 to 3 Se at 4.19–4.22 Å
Re: neighbours 1 Cl at 2.38 Å, 4 Se at 2.49–2.52 Å, 1 to 2 Re at 2.61 Å, 2 to 3 Os at 2.61–2.63 Å
Os: neighbours 1 Cl at 2.37 Å, 4 Se at 2.47–2.51 Å, 2 to 3 Re at 2.61–2.63 Å, 1 to 2 Os at 2.61–2.62 Å
Se: neighbours 0 to 3 Os at 2.47–2.51 Å, 0 to 3 Re at 2.49–2.52 Å, 0 to 1 K at 4.19–4.22 Å
Cl: neighbours 0 to 1 Re at 2.38 Å, 1 K at 3.05–3.08 Å, 0 to 1 Os at 2.37 Å
Volume 541.5 Å³ per formula unit, formation energy -1369 kJ/mol

BiTeI
Space group P3m1 (No. 156), 3 atoms in the conventional cell
Cell: a = 4.316 Å, c = 6.833 Å
Bi ×1 at 0.6667 0.3333 0.9196; neighbours 3 Te at 3.03 Å, 3 I at 3.28 Å
Te ×1 at 0.3333 0.6667 0.6683; neighbours 3 Bi at 3.03 Å
I ×1 at 0.0000 0.0000 0.2315; neighbours 3 Bi at 3.28 Å
Volume 110.2 Å³ per formula unit, formation energy -87 kJ/mol
Same arrangement of atoms: HfSeS, SnSeS

Sb2I2F11
Space group C2/m (No. 12), 30 atoms in the conventional cell
Cell: a = 13.057 Å, b = 8.030 Å, c = 5.594 Å, β = 105.41 °
Sb ×4 at 0.1508 0.5000 0.4707; neighbours 6 F at 1.86–2.02 Å
I ×4 at 0.4265 0.5000 0.1152; neighbours 1 I at 2.58 Å
F ×8 at 0.1047 0.3355 0.2331; neighbours 1 Sb at 1.86 Å
F ×2 at 0.0000 0.5000 0.5000; neighbours 2 Sb at 2.02 Å
F ×4 at 0.7099 0.5000 0.5555; neighbours 1 Sb at 1.86 Å
F ×8 at 0.8238 0.3373 0.2839; neighbours 1 Sb at 1.86 Å
Volume 282.7 Å³ per formula unit, formation energy -2942 kJ/mol

## Polymorphs of Eu2ZnGe3 (±0.9 kcal/mol)

a) C2/m, 138.8 Å³ per formula unit, relative energy 1.3 kcal/mol; a = 9.103 Å, b = 8.400 Å, c = 8.566 Å, β = 122.0 °
   Eu (0.258, 0.500, 0.001): 10 Ge at 3.14–3.54 Å, 2 Zn at 3.24–3.50 Å, 8 Eu at 4.19–4.70 Å
   Eu (0.000, 0.249, 0.500): 8 Ge at 3.16–3.48 Å, 4 Zn at 3.20–3.46 Å, 8 Eu at 4.19–4.55 Å
   Zn (0.145, 0.500, 0.333): 3 Ge at 2.43–2.44 Å, 6 Eu at 3.20–3.50 Å
   Ge (0.356, 0.500, 0.664): 1 Zn at 2.44 Å, 2 Ge at 2.50 Å, 6 Eu at 3.14–3.48 Å
   Ge (0.389, 0.246, 0.832): 1 Zn at 2.43 Å, 2 Ge at 2.49 Å, 6 Eu at 3.14–3.54 Å
b) P6_3/mmc, 139.5 Å³ per formula unit, relative energy 0.0 kcal/mol; a = 4.236 Å, c = 17.950 Å
   Eu (0.000, 0.000, 0.370): 9 Ge at 3.09–3.71 Å, 3 Zn at 3.26 Å, 8 Eu at 4.24–4.67 Å
   Zn (0.333, 0.667, 0.250): 3 Ge at 2.45 Å, 6 Eu at 3.26 Å
   Ge (0.333, 0.667, 0.750): 3 Zn at 2.45 Å, 6 Eu at 3.26 Å
   Ge (0.333, 0.667, 0.475): 3 Ge at 2.61 Å, 6 Eu at 3.09–3.71 Å
c) Cmce, 138.6 Å³ per formula unit, relative energy 1.2 kcal/mol; a = 8.397 Å, b = 14.526 Å, c = 9.091 Å
   Eu (0.500, 0.498, 0.242): 10 Ge at 3.14–3.51 Å, 2 Zn at 3.22–3.52 Å, 8 Eu at 4.16–4.69 Å
   Eu (0.250, 0.252, 0.250): 8 Ge at 3.15–3.49 Å, 4 Zn at 3.17–3.48 Å, 8 Eu at 4.16–4.55 Å
   Zn (0.500, 0.167, 0.026): 3 Ge at 2.42–2.45 Å, 6 Eu at 3.17–3.52 Å
   Ge (0.500, 0.332, 0.971): 1 Zn at 2.45 Å, 2 Ge at 2.50 Å, 6 Eu at 3.14–3.49 Å
   Ge (0.246, 0.416, 0.022): 1 Zn at 2.42 Å, 2 Ge at 2.49–2.50 Å, 6 Eu at 3.16–3.51 Å

## Polymorphs of EuGe2 (±7 meV/atom)

A) C2/m, 71.3 Å³ per formula unit, energy above the lowest 80 meV/atom; a = 8.077 Å, b = 4.068 Å, c = 4.337 Å, β = 90.2 °
   Eu (0.000, 0.000, 0.500): 12 Ge at 3.24–3.51 Å, 8 Eu at 4.07–4.52 Å
   Ge (0.161, 0.500, 0.005): 3 Ge at 2.49–2.61 Å, 6 Eu at 3.24–3.51 Å
B) P-3m1, 71.2 Å³ per formula unit, energy above the lowest 0 meV/atom; a = 4.087 Å, c = 4.924 Å
   Eu (0.000, 0.000, 0.500): 12 Ge at 3.08–3.78 Å, 8 Eu at 4.09–4.92 Å
   Ge (0.667, 0.333, 0.901): 3 Ge at 2.55 Å, 6 Eu at 3.08–3.78 Å

## Polymorphs of EuZn2Ge2 (±0.8 kcal/mol)

1) I4/mmm, 97.9 Å³ per formula unit, energy above the lowest 0.1 kcal/mol
   Eu: 8 Ge at 3.29 Å, 8 Zn at 3.41 Å, 4 Eu at 4.30 Å
   Zn: 4 Ge at 2.56 Å, 4 Zn at 3.04 Å, 4 Eu at 3.41 Å
   Ge: 1 Ge at 2.51 Å, 4 Zn at 2.56 Å, 4 Eu at 3.29 Å
2) P4/nmm, 98.0 Å³ per formula unit, energy above the lowest 0.0 kcal/mol
   Eu: 8 Ge at 3.28–3.41 Å, 8 Zn at 3.28–3.40 Å, 4 Eu at 4.30 Å
   Zn: 4 Ge at 2.58 Å, 4 Zn at 3.04 Å, 4 Eu at 3.40 Å
   Zn: 5 Ge at 2.44–2.58 Å, 4 Eu at 3.28 Å
   Ge: 4 Zn at 2.58 Å, 4 Eu at 3.41 Å
   Ge: 5 Zn at 2.44–2.58 Å, 4 Eu at 3.28 Å

## Polymorphs of Eu2GeSe4 (±7 meV/atom)

1) P2_1, 192.0 Å³ per formula unit, relative energy 0 meV/atom; a = 6.889 Å, b = 7.043 Å, c = 8.323 Å, β = 108.0 °
   Eu (0.777, 0.281, 0.945): 7 Se at 3.08–3.22 Å
   Eu (0.746, 0.293, 0.436): 7 Se at 3.11–3.20 Å
   Ge (0.770, 0.750, 0.196): 4 Se at 2.34–2.35 Å
   Se (0.024, 0.521, 0.749): 1 Ge at 2.34 Å, 4 Eu at 3.09–3.18 Å
   Se (0.578, 0.718, 0.382): 1 Ge at 2.34 Å, 3 Eu at 3.08–3.19 Å
   Se (0.585, 0.702, 0.912): 1 Ge at 2.34 Å, 3 Eu at 3.13–3.22 Å
   Se (0.022, 0.511, 0.265): 1 Ge at 2.35 Å, 4 Eu at 3.11–3.20 Å

2) P2_1/m, 189.9 Å³ per formula unit, relative energy 8 meV/atom; a = 6.931 Å, b = 6.884 Å, c = 8.359 Å, β = 107.8 °
   Eu (0.269, 0.750, 0.942): 8 Se at 3.08–3.64 Å
   Eu (0.754, 0.250, 0.563): 8 Se at 3.09–3.60 Å
   Ge (0.728, 0.750, 0.804): 4 Se at 2.33 Å
   Se (0.500, 0.491, 0.743): 1 Ge at 2.33 Å, 4 Eu at 3.11–3.18 Å
   Se (0.909, 0.750, 0.090): 1 Ge at 2.34 Å, 4 Eu at 3.11–3.64 Å
   Se (0.086, 0.250, 0.387): 1 Ge at 2.34 Å, 4 Eu at 3.08–3.60 Å

## Crystal structure (±0.05 eV per atom)

EuNiGe
Space group P2_1/c (No. 14), 12 atoms in the conventional cell
Cell: a = 6.109 Å, b = 6.167 Å, c = 7.548 Å, β = 119.99 °
Eu ×4 at 0.3010 0.3611 0.1073
Ni ×4 at 0.8876 0.0957 0.8244
Ge ×4 at 0.7716 0.1443 0.0737
Volume 61.6 Å³ per formula unit, formation energy -1.79 eV per formula unit